## Crystal structures (computed, from a machine-learned potential, ±5 kJ/mol per atom)

ZnAl2S4
Space group P6_3mc (No. 186), 14 atoms in the conventional cell
Cell: a = 3.650 Å, c = 23.371 Å
Al ×2; neighbours 6 S at 2.39–2.52 Å
Al ×2; neighbours 4 S at 2.23–2.27 Å
Zn ×2; neighbours 4 S at 2.24–2.55 Å
S ×2; neighbours 3 Al at 2.27 Å
S ×2; neighbours 4 Al at 2.23–2.52 Å
S ×2; neighbours 3 Al at 2.39 Å, 1 Zn at 2.55 Å
S ×2; neighbours 3 Zn at 2.24 Å
Volume 134.9 Å³ per formula unit, formation energy -775 kJ/mol

Eu3Cu2Zn2P4
Space group P-3m1 (No. 164), 11 atoms in the conventional cell
Cell: a = 4.086 Å, c = 15.156 Å
Eu ×1; neighbours 6 P at 3.13 Å, 6 Cu at 3.13 Å, 8 Eu at 4.09–4.10 Å
Eu ×2; neighbours 6 P at 3.01–3.12 Å, 3 Cu at 3.12 Å, 3 Zn at 3.49 Å, 7 Eu at 4.09–4.10 Å
Zn ×2; neighbours 4 P at 2.46–2.52 Å, 3 Zn at 2.98 Å, 3 Eu at 3.49 Å
Cu ×2; neighbours 3 P at 2.36 Å, 6 Eu at 3.12 Å
P ×2; neighbours 3 Cu at 2.36 Å, 6 Eu at 3.12 Å
P ×2; neighbours 4 Zn at 2.46–2.52 Å, 3 Eu at 3.01 Å
Volume 219.1 Å³ per formula unit, formation energy -976 kJ/mol

Mg6Si5
Space group Cm (No. 8), 44 atoms in the conventional cell
Cell: a = 18.597 Å, b = 3.856 Å, c = 13.751 Å, β = 121.24 °
Mg ×2; neighbours 5 Si at 2.77–2.89 Å, 7 Mg at 3.13–3.52 Å
Mg ×2; neighbours 6 Si at 2.84–2.95 Å, 3 Mg at 3.05–3.17 Å
Mg ×2; neighbours 5 Si at 2.74–2.79 Å, 3 Mg at 3.05–3.14 Å
Mg ×2; neighbours 4 Si at 2.82–2.90 Å, 7 Mg at 3.21–3.52 Å
Mg ×2; neighbours 5 Si at 2.65–2.81 Å, 6 Mg at 3.09–3.17 Å
Mg ×2; neighbours 3 Si at 2.63–2.76 Å, 7 Mg at 3.00–3.52 Å
Mg ×2; neighbours 8 Si at 2.71–3.00 Å, 1 Mg at 2.99 Å
Mg ×2; neighbours 8 Si at 2.99–3.03 Å, 2 Mg at 3.37 Å
Mg ×2; neighbours 4 Si at 2.65–2.69 Å, 8 Mg at 2.93–3.52 Å
Mg ×2; neighbours 6 Si at 2.68–2.92 Å, 5 Mg at 2.99–3.41 Å
Mg ×2; neighbours 3 Si at 2.80–2.82 Å, 6 Mg at 3.23–3.29 Å
Mg ×2; neighbours 3 Si at 2.70 Å, 7 Mg at 2.93–3.21 Å
Si ×2; neighbours 2 Si at 2.48 Å, 6 Mg at 2.66–2.99 Å
Si ×2; neighbours 3 Si at 2.42–2.47 Å, 4 Mg at 2.71–3.02 Å
Si ×2; neighbours 2 Si at 2.47 Å, 6 Mg at 2.71–2.92 Å
Si ×2; neighbours 1 Si at 2.41 Å, 8 Mg at 2.66–2.90 Å
Si ×2; neighbours 2 Si at 2.38–2.41 Å, 7 Mg at 2.65–3.03 Å
Si ×2; neighbours 2 Si at 2.38–2.42 Å, 6 Mg at 2.79–2.99 Å
Si ×2; neighbours 1 Si at 2.35 Å, 7 Mg at 2.76–2.93 Å
Si ×2; neighbours 3 Si at 2.39–2.48 Å, 3 Mg at 2.66–3.00 Å
Si ×2; neighbours 8 Mg at 2.65–2.87 Å
Si ×2; neighbours 2 Si at 2.35–2.39 Å, 5 Mg at 2.63–2.75 Å
Volume 210.8 Å³ per formula unit, formation energy 53 kJ/mol

Tm
Space group Im-3m (No. 229), 2 atoms in the conventional cell
Cell: a = 3.917 Å
Tm ×2; neighbours 14 Tm at 3.39–3.92 Å
Volume 30.1 Å³ per formula unit, formation energy 8 kJ/mol

CoPNO10
Space group P1 (No. 1), 26 atoms in the conventional cell
Cell: a = 4.337 Å, b = 6.951 Å, c = 11.684 Å, α = 92.49 °, β = 96.16 °, γ = 101.10 °
Co ×1; neighbours 4 O at 1.66–2.00 Å
Co ×1; neighbours 4 O at 1.66–2.02 Å
P ×1; neighbours 4 O at 1.47–1.66 Å
P ×1; neighbours 4 O at 1.47–1.66 Å
N ×1; neighbours 2 O at 1.11 Å
N ×1; neighbours 2 O at 1.11 Å
O ×1; neighbours 1 Co at 1.66 Å
O ×1; neighbours 1 Co at 1.66 Å
O ×1; neighbours 2 O at 1.41–1.48 Å
O ×1; neighbours 2 O at 1.41–1.48 Å
O ×1; neighbours 1 N at 1.12 Å
O ×1; neighbours 1 N at 1.11 Å
O ×1; neighbours 1 N at 1.11 Å
O ×1; neighbours 1 N at 1.12 Å
O ×1; neighbours 1 O at 1.34 Å, 1 Co at 1.88 Å
O ×1; neighbours 1 O at 1.34 Å, 1 Co at 1.95 Å
O ×1; neighbours 1 O at 1.35 Å, 1 Co at 1.93 Å
O ×1; neighbours 1 O at 1.35 Å, 1 Co at 1.85 Å
O ×1; neighbours 1 P at 1.47 Å
O ×1; neighbours 1 P at 1.47 Å
O ×1; neighbours 1 P at 1.50 Å, 1 Co at 2.02 Å
O ×1; neighbours 1 P at 1.49 Å, 1 Co at 2.00 Å
O ×1; neighbours 1 O at 1.41 Å, 1 P at 1.66 Å
O ×1; neighbours 1 O at 1.48 Å, 1 P at 1.62 Å
O ×1; neighbours 1 O at 1.41 Å, 1 P at 1.66 Å
O ×1; neighbours 1 O at 1.48 Å, 1 P at 1.62 Å
Volume 171.5 Å³ per formula unit, formation energy -636 kJ/mol

CaV4O15
Space group P1 (No. 1), 20 atoms in the conventional cell
Cell: a = 6.082 Å, b = 6.723 Å, c = 8.304 Å, α = 68.72 °, β = 83.89 °, γ = 75.17 °
Ca ×1; neighbours 6 O at 2.32–2.41 Å
V ×1; neighbours 5 O at 1.61–2.07 Å
V ×1; neighbours 5 O at 1.61–2.61 Å
V ×1; neighbours 5 O at 1.61–2.01 Å
V ×1; neighbours 5 O at 1.61–1.95 Å
O ×1; neighbours 2 V at 1.67–1.91 Å
O ×1; neighbours 2 V at 1.70–1.94 Å
O ×1; neighbours 1 O at 1.21 Å
O ×1; neighbours 1 O at 1.34 Å, 1 Ca at 2.32 Å
O ×1; neighbours 2 O at 1.34 Å
O ×1; neighbours 1 O at 1.21 Å
O ×1; neighbours 3 V at 1.82–2.07 Å
O ×1; neighbours 3 V at 1.70–2.61 Å
O ×1; neighbours 1 V at 1.61 Å, 1 Ca at 2.37 Å
O ×1; neighbours 1 V at 1.61 Å, 1 Ca at 2.35 Å
O ×1; neighbours 1 V at 1.61 Å, 1 Ca at 2.41 Å
O ×1; neighbours 1 V at 1.61 Å, 1 Ca at 2.37 Å
O ×1; neighbours 3 V at 1.84–2.01 Å
O ×1; neighbours 3 V at 1.82–1.95 Å
O ×1; neighbours 1 O at 1.34 Å, 1 Ca at 2.34 Å
Volume 305.8 Å³ per formula unit, formation energy -3619 kJ/mol

---

## Crystal structures (±0.05 eV per atom)

### SrEuIn2
Space group Fm-3m (No. 225), 16 atoms in the conventional cell
Cell: a = 7.969 Å
Sr ×4 at 0.5000 0.0000 0.5000; neighbours 8 In at 3.45 Å, 6 Eu at 3.98 Å
Eu ×4 at 0.5000 0.0000 0.0000; neighbours 8 In at 3.45 Å, 6 Sr at 3.98 Å
In ×8 at 0.7500 0.2500 0.7500; neighbours 4 Eu at 3.45 Å, 4 Sr at 3.45 Å
Volume 126.5 Å³ per formula unit, formation energy -2.04 eV per formula unit
Same arrangement of atoms: Li2ErTl, Be2PdAu, Be2RuCu, LaLuTl2

### SmRu2Al10
Space group Cmcm (No. 63), 52 atoms in the conventional cell
Cell: a = 9.040 Å, b = 10.213 Å, c = 9.113 Å
Sm ×4 at 0.0000 0.6252 0.7500; neighbours 16 Al at 3.15–3.66 Å, 4 Ru at 3.45 Å
Al ×8 at 0.0000 0.8764 0.5489; neighbours 6 Al at 2.61–2.82 Å, 2 Ru at 2.64 Å, 1 Sm at 3.15 Å
Al ×8 at 0.7256 0.0000 0.5000; neighbours 2 Ru at 2.56 Å, 8 Al at 2.71–2.87 Å, 2 Sm at 3.31 Å
Al ×8 at 0.0000 0.6585 0.1006; neighbours 8 Al at 2.61–2.89 Å, 2 Ru at 2.61 Å, 2 Sm at 3.20 Å
Al ×8 at 0.2231 0.8637 0.7500; neighbours 2 Ru at 2.57 Å, 8 Al at 2.65–2.86 Å, 2 Sm at 3.16–3.66 Å
Al ×8 at 0.8497 0.1303 0.7500; neighbours 7 Al at 2.65–2.89 Å, 2 Ru at 2.74 Å, 1 Sm at 3.16 Å
Ru ×8 at 0.2500 0.7500 0.5000; neighbours 10 Al at 2.56–2.74 Å, 2 Sm at 3.45 Å
Volume 210.3 Å³ per formula unit, formation energy -6.94 eV per formula unit